Relaxed crystal structures (calculated, ±0.05 eV per atom)

### Mg6YCO8
Space group P1 (No. 1), 16 atoms in the conventional cell
Cell: a = 4.058 Å, b = 4.115 Å, c = 10.021 Å, α = 87.89 °, β = 89.38 °, γ = 89.67 °
Y ×1 at 0.0310 0.9505 0.0122; neighbours 6 O at 2.25–2.87 Å, 1 C at 2.43 Å
Mg ×1 at 0.9919 0.9881 0.5120; neighbours 5 O at 2.03–2.15 Å
Mg ×1 at 0.4881 0.4907 0.5010; neighbours 6 O at 2.03–2.06 Å
Mg ×1 at 0.9798 0.4706 0.7288; neighbours 6 O at 2.04–2.31 Å
Mg ×1 at 0.9912 0.5050 0.2926; neighbours 5 O at 2.03–2.12 Å
Mg ×1 at 0.4875 0.9710 0.7091; neighbours 5 O at 2.03–2.11 Å
Mg ×1 at 0.5013 0.0166 0.2754; neighbours 6 O at 2.04–2.39 Å
C ×1 at 0.6383 0.5077 0.0140; neighbours 2 O at 1.37–1.44 Å, 1 Y at 2.43 Å
O ×1 at 0.9881 0.9709 0.7266; neighbours 5 Mg at 2.03–2.15 Å, 1 Y at 2.87 Å
O ×1 at 0.0036 0.0050 0.2486; neighbours 4 Mg at 2.04–2.12 Å, 1 Y at 2.39 Å
O ×1 at 0.4802 0.4711 0.7063; neighbours 5 Mg at 2.04–2.06 Å
O ×1 at 0.4909 0.5112 0.2979; neighbours 5 Mg at 2.03–2.08 Å
O ×1 at 0.9267 0.4585 0.9321; neighbours 1 C at 1.44 Å, 1 Mg at 2.05 Å, 2 Y at 2.25 Å
O ×1 at 0.9881 0.4892 0.4985; neighbours 6 Mg at 2.03–2.31 Å
O ×1 at 0.5213 0.2030 0.0462; neighbours 1 C at 1.37 Å, 2 Y at 2.28–2.34 Å, 1 Mg at 2.39 Å
O ×1 at 0.4922 0.9909 0.4988; neighbours 6 Mg at 2.03–2.24 Å
Volume 167.2 Å³ per formula unit, formation energy -42.50 eV per formula unit

### VP4O12
Space group C2/c (No. 15), 68 atoms in the conventional cell
Cell: a = 11.602 Å, b = 8.132 Å, c = 9.937 Å, β = 119.91 °
V ×4 at 0.5000 0.5583 0.2500; neighbours 6 O at 1.82–1.97 Å
P ×8 at 0.5028 0.7575 0.9742; neighbours 4 O at 1.48–1.59 Å
P ×8 at 0.7960 0.4840 0.3089; neighbours 4 O at 1.45–1.60 Å
O ×8 at 0.5301 0.6139 0.9034; neighbours 1 P at 1.48 Å, 1 V at 1.97 Å
O ×8 at 0.3917 0.8634 0.8403; neighbours 2 P at 1.57–1.59 Å
O ×8 at 0.4742 0.7301 0.1032; neighbours 1 P at 1.49 Å, 1 V at 1.93 Å
O ×8 at 0.2672 0.0976 0.6661; neighbours 1 P at 1.45 Å
O ×8 at 0.6777 0.4490 0.8199; neighbours 1 P at 1.53 Å, 1 V at 1.82 Å
O ×8 at 0.8723 0.3768 0.4635; neighbours 2 P at 1.59 Å
Volume 203.2 Å³ per formula unit, formation energy -40.01 eV per formula unit

### Na4Eu2PbP4
Space group Cc (No. 9), 44 atoms in the conventional cell
Cell: a = 9.511 Å, b = 16.481 Å, c = 7.259 Å, β = 91.56 °
Na ×4 at 0.6990 0.7688 0.6221; neighbours 3 P at 2.88–3.11 Å, 4 Na at 3.34–3.70 Å, 2 Pb at 3.37–3.59 Å, 4 Eu at 3.70–3.88 Å
Na ×4 at 0.2930 0.5717 0.8168; neighbours 4 P at 2.81–3.17 Å, 3 Eu at 3.40–3.65 Å, 4 Na at 3.57–4.05 Å
Na ×4 at 0.7136 0.5766 0.7693; neighbours 4 P at 2.82–3.12 Å, 2 Na at 3.34–4.03 Å, 3 Eu at 3.44–3.86 Å, 1 Pb at 3.65 Å
Na ×4 at 0.9945 0.8565 0.7881; neighbours 4 P at 2.89–3.26 Å, 4 Na at 3.36–4.05 Å, 2 Eu at 3.49–3.67 Å, 1 Pb at 3.73 Å
Eu ×4 at 0.2910 0.7614 0.6160; neighbours 6 P at 3.04–3.71 Å, 2 Pb at 3.32–3.54 Å, 7 Na at 3.45–3.88 Å, 1 Eu at 4.08 Å
Eu ×4 at 0.5078 0.9753 0.6269; neighbours 6 P at 2.97–3.50 Å, 2 Pb at 3.31–3.62 Å, 5 Na at 3.40–3.86 Å, 3 Eu at 3.72–4.08 Å
P ×4 at 0.2786 0.9114 0.8726; neighbours 1 Pb at 2.57 Å, 3 Na at 2.89–2.97 Å, 3 Eu at 3.04–3.38 Å
P ×4 at 0.7218 0.9078 0.9106; neighbours 1 Pb at 2.63 Å, 4 Na at 2.87–3.11 Å, 3 Eu at 3.07–3.24 Å
P ×4 at 0.5072 0.6853 0.8908; neighbours 1 Pb at 2.55 Å, 4 Na at 2.81–3.04 Å, 2 Eu at 3.09–3.24 Å
P ×4 at 0.0007 0.6612 0.8602; neighbours 1 Pb at 2.60 Å, 4 Na at 2.88–3.26 Å, 4 Eu at 2.97–3.71 Å
Pb ×4 at 0.9914 0.6685 0.5021; neighbours 4 P at 2.55–2.63 Å, 4 Eu at 3.31–3.62 Å, 4 Na at 3.37–3.73 Å
Volume 284.4 Å³ per formula unit, formation energy -6.97 eV per formula unit

### FeOF
Space group P2_1/c (No. 14), 12 atoms in the conventional cell
Cell: a = 5.527 Å, b = 4.636 Å, c = 5.547 Å, β = 113.78 °
Fe ×4 at 0.2793 0.5206 0.7545; neighbours 3 O at 1.86–1.92 Å, 3 F at 2.05–2.15 Å
O ×4 at 0.3989 0.8046 0.5929; neighbours 3 Fe at 1.86–1.92 Å
F ×4 at 0.9049 0.8079 0.1036; neighbours 3 Fe at 2.05–2.15 Å
Volume 32.5 Å³ per formula unit, formation energy -6.27 eV per formula unit

### MoWTe2SeS
Space group P3m1 (No. 156), 12 atoms in the conventional cell
Cell: a = 3.352 Å, c = 36.904 Å
Te ×1 at 0.6667 0.3333 0.3307; neighbours 3 W at 2.69 Å
Te ×1 at 0.0000 0.0000 0.4233; neighbours 3 Mo at 2.69 Å
Te ×1 at 0.0000 0.0000 0.5244; neighbours 3 Mo at 2.69 Å
Te ×1 at 0.6667 0.3333 0.2293; neighbours 3 W at 2.69 Å
Mo ×1 at 0.6667 0.3333 0.0968; neighbours 6 Se at 2.54 Å
Mo ×1 at 0.6667 0.3333 0.4739; neighbours 6 Te at 2.69 Å, 6 Mo at 3.35 Å
W ×1 at 0.0000 0.0000 0.2800; neighbours 6 Te at 2.69 Å, 6 W at 3.35 Å
W ×1 at 0.0000 0.0000 0.6522; neighbours 6 S at 2.45 Å
Se ×1 at 0.0000 0.0000 0.0524; neighbours 3 Mo at 2.54 Å
Se ×1 at 0.0000 0.0000 0.1413; neighbours 3 Mo at 2.54 Å
S ×1 at 0.6667 0.3333 0.6930; neighbours 3 W at 2.45 Å
S ×1 at 0.6667 0.3333 0.6114; neighbours 3 W at 2.45 Å
Volume 179.5 Å³ per formula unit, formation energy -2.72 eV per formula unit

### KBa2P5O15
Space group Pc (No. 7), 46 atoms in the conventional cell
Cell: a = 8.580 Å, b = 7.273 Å, c = 13.685 Å, β = 128.32 °
K ×2 at 0.0653 0.1417 0.1226; neighbours 10 O at 2.69–3.48 Å
Ba ×2 at 0.2457 0.3364 0.4990; neighbours 10 O at 2.63–3.61 Å
Ba ×2 at 0.6574 0.6269 0.9100; neighbours 9 O at 2.64–3.57 Å
P ×2 at 0.4489 0.8381 0.6030; neighbours 4 O at 1.48–1.59 Å
P ×2 at 0.8244 0.6528 0.2391; neighbours 4 O at 1.48–1.60 Å
P ×2 at 0.4818 0.1517 0.9022; neighbours 4 O at 1.48–1.63 Å
P ×2 at 0.1581 0.6000 0.2278; neighbours 4 O at 1.49–1.59 Å
P ×2 at 0.8694 0.9527 0.8064; neighbours 4 O at 1.48–1.60 Å
O ×2 at 0.0563 0.4449 0.5948; neighbours 1 P at 1.49 Å, 2 Ba at 2.76 Å, 1 K at 3.03 Å
O ×2 at 0.0048 0.6995 0.2378; neighbours 2 P at 1.58–1.60 Å, 1 Ba at 3.57 Å
O ×2 at 0.4213 0.3320 0.1519; neighbours 1 P at 1.49 Å, 2 Ba at 2.79–2.93 Å, 1 K at 3.14 Å
O ×2 at 0.6779 0.8812 0.6754; neighbours 2 P at 1.59 Å
O ×2 at 0.3897 0.7878 0.4704; neighbours 2 P at 1.59–1.61 Å, 1 Ba at 3.61 Å
O ×2 at 0.2648 0.5521 0.8195; neighbours 1 P at 1.49 Å, 2 Ba at 2.69–2.83 Å, 1 K at 3.07 Å
O ×2 at 0.3056 0.2336 0.7641; neighbours 2 P at 1.59–1.63 Å, 1 K at 3.24 Å, 1 Ba at 3.42 Å
O ×2 at 0.8245 0.1664 0.8040; neighbours 2 P at 1.59 Å, 1 K at 3.48 Å
O ×2 at 0.8825 0.1230 0.4123; neighbours 1 P at 1.49 Å, 2 Ba at 2.64–2.99 Å, 1 K at 2.98 Å
O ×2 at 0.0384 0.0814 0.3057; neighbours 1 P at 1.48 Å, 1 K at 2.69 Å, 1 Ba at 2.79 Å
O ×2 at 0.4816 0.9499 0.8910; neighbours 1 P at 1.48 Å, 1 Ba at 2.72 Å, 1 K at 3.23 Å
O ×2 at 0.6631 0.7383 0.4536; neighbours 1 P at 1.48 Å, 1 Ba at 2.72 Å, 1 K at 2.85 Å
O ×2 at 0.3432 0.9952 0.0956; neighbours 1 P at 1.48 Å, 1 Ba at 2.63 Å, 1 K at 2.84 Å
O ×2 at 0.6410 0.6440 0.1075; neighbours 1 P at 1.49 Å, 2 Ba at 2.74–2.80 Å
O ×2 at 0.8772 0.5016 0.8252; neighbours 1 P at 1.48 Å, 2 Ba at 2.78–2.91 Å
Volume 335.0 Å³ per formula unit, formation energy -64.36 eV per formula unit

### TlC
Space group Pm-3m (No. 221), 2 atoms in the conventional cell
Cell: a = 3.178 Å
Tl ×1 at 0.5000 0.5000 0.5000; neighbours 6 Tl at 3.18 Å
C ×1 at 0.0000 0.0000 0.0000
Volume 32.1 Å³ per formula unit, formation energy 4.97 eV per formula unit

### B2O3
Space group P1 (No. 1), 100 atoms in the conventional cell
Cell: a = 9.259 Å, b = 10.252 Å, c = 12.066 Å, α = 101.20 °, β = 92.54 °, γ = 94.82 °
B: neighbours 2 to 4 O at 1.23–1.66 Å
O: neighbours 2 to 3 B at 1.23–1.66 Å
Volume 55.9 Å³ per formula unit, formation energy -12.73 eV per formula unit